Crystal structures (calculated, machine-learned potential, ±5 kJ/mol per atom)

ZrPtGa
Space group P-62c (No. 190), 18 atoms in the conventional cell
Cell: a = 7.103 Å, c = 7.094 Å
Zr ×6 at 0.3873 0.4110 0.2500; neighbours 5 Pt at 2.78–2.86 Å, 6 Ga at 2.97–3.15 Å, 6 Zr at 3.52–4.00 Å
Ga ×6 at 0.2666 0.0000 0.5000; neighbours 4 Pt at 2.59–2.65 Å, 6 Zr at 2.97–3.15 Å
Pt ×4 at 0.6667 0.3333 0.4677; neighbours 3 Ga at 2.65 Å, 6 Zr at 2.78–2.86 Å, 1 Pt at 3.09 Å
Pt ×2 at 0.0000 0.0000 0.2500; neighbours 6 Ga at 2.59 Å, 3 Zr at 2.84 Å
Volume 51.7 Å³ per formula unit, formation energy -306 kJ/mol

K5As4
Space group P-1 (No. 2), 9 atoms in the conventional cell
Cell: a = 6.097 Å, b = 6.343 Å, c = 7.505 Å, α = 93.90 °, β = 91.04 °, γ = 96.38 °
K ×2 at 0.2487 0.8021 0.9738; neighbours 6 As at 3.28–3.70 Å, 9 K at 3.56–4.91 Å
K ×2 at 0.2114 0.4692 0.3374; neighbours 6 As at 3.28–3.96 Å, 8 K at 3.56–4.91 Å
K ×1 at 0.5000 0.0000 0.5000; neighbours 6 As at 3.20–3.37 Å, 8 K at 3.74–4.27 Å
As ×2 at 0.9921 0.0316 0.6633; neighbours 2 As at 2.43–2.46 Å, 7 K at 3.20–3.96 Å
As ×2 at 0.7327 0.6850 0.2183; neighbours 1 As at 2.43 Å, 8 K at 3.26–3.70 Å
Volume 287.7 Å³ per formula unit, formation energy -395 kJ/mol

EuAuBi
Space group P6_3mc (No. 186), 6 atoms in the conventional cell
Cell: a = 4.780 Å, c = 8.329 Å
Eu ×2 at 0.0000 0.0000 0.7484; neighbours 6 Au at 3.31–3.61 Å, 6 Bi at 3.38–3.54 Å, 8 Eu at 4.16–4.78 Å
Bi ×2 at 0.6667 0.3333 0.9822; neighbours 3 Au at 2.79 Å, 6 Eu at 3.38–3.54 Å
Au ×2 at 0.6667 0.3333 0.5285; neighbours 3 Bi at 2.79 Å, 6 Eu at 3.31–3.61 Å
Volume 82.4 Å³ per formula unit, formation energy -233 kJ/mol

Cr3O7
Space group Pmmn (No. 59), 20 atoms in the conventional cell, origin choice 2
Cell: a = 5.236 Å, b = 10.350 Å, c = 4.650 Å
Cr ×4 at 0.2500 0.0158 0.6251; neighbours 5 O at 1.56–1.88 Å
Cr ×2 at 0.2500 0.7500 0.4143; neighbours 5 O at 1.59–1.92 Å
O ×8 at 0.9823 0.1158 0.4748; neighbours 3 Cr at 1.88–1.92 Å
O ×2 at 0.2500 0.7500 0.0718; neighbours 1 Cr at 1.59 Å
O ×4 at 0.2500 0.4630 0.9564; neighbours 1 Cr at 1.56 Å
Volume 126.0 Å³ per formula unit, formation energy -1699 kJ/mol

Li4Cu3NbO8
Space group C2/m (No. 12), 32 atoms in the conventional cell
Cell: a = 10.576 Å, b = 5.713 Å, c = 5.722 Å, β = 121.03 °
Li ×2 at 0.0000 0.5000 0.5000; neighbours 4 O at 2.08 Å
Li ×4 at 0.2500 0.7500 0.0000; neighbours 6 O at 2.10–2.14 Å
Li ×2 at 0.0000 0.0000 0.5000; neighbours 4 O at 2.04 Å
Nb ×2 at 0.0000 0.0000 0.0000; neighbours 6 O at 1.97–2.02 Å
Cu ×4 at 0.2500 0.2500 0.5000; neighbours 6 O at 1.94–2.43 Å
Cu ×2 at 0.5000 0.0000 0.0000; neighbours 6 O at 2.01 Å
O ×4 at 0.2780 0.0000 0.7530; neighbours 3 Cu at 1.94–2.02 Å, 2 Li at 2.14 Å
O ×8 at 0.4818 0.2549 0.2239; neighbours 1 Nb at 1.97 Å, 2 Cu at 2.01–2.43 Å, 3 Li at 2.04–2.10 Å
O ×4 at 0.2773 0.5000 0.7613; neighbours 2 Cu at 1.98 Å, 1 Nb at 2.02 Å, 2 Li at 2.10 Å
Volume 148.1 Å³ per formula unit, formation energy -2707 kJ/mol

Sr2CeIrO6
Space group P2_1/c (No. 14), 20 atoms in the conventional cell
Cell: a = 5.804 Å, b = 5.842 Å, c = 10.004 Å, β = 124.97 °
Sr ×4 at 0.2611 0.5364 0.7516; neighbours 10 O at 2.54–3.31 Å
Ce ×2 at 0.0000 0.5000 0.0000; neighbours 6 O at 2.19–2.22 Å
Ir ×2 at 0.5000 0.0000 0.0000; neighbours 6 O at 2.00–2.02 Å
O ×4 at 0.1865 0.5191 0.2633; neighbours 1 Ir at 2.00 Å, 1 Ce at 2.20 Å, 4 Sr at 2.54–3.31 Å
O ×4 at 0.3420 0.7262 0.0409; neighbours 1 Ir at 2.00 Å, 1 Ce at 2.22 Å, 3 Sr at 2.55–2.88 Å
O ×4 at 0.2653 0.2952 0.5404; neighbours 1 Ir at 2.02 Å, 1 Ce at 2.19 Å, 3 Sr at 2.55–2.93 Å
Volume 139.0 Å³ per formula unit, formation energy -2584 kJ/mol

CuTa2O6
Space group Cm (No. 8), 18 atoms in the conventional cell
Cell: a = 9.054 Å, b = 5.622 Å, c = 5.148 Å, β = 124.65 °
Ta ×2 at 0.7456 0.0000 0.5092; neighbours 6 O at 1.93–2.04 Å
Ta ×2 at 0.2356 0.0000 0.9867; neighbours 6 O at 1.85–2.14 Å
Cu ×2 at 0.5014 0.0000 0.8337; neighbours 5 O at 1.98–2.22 Å
O ×4 at 0.6872 0.2255 0.1533; neighbours 2 Ta at 1.93–2.04 Å, 1 Cu at 2.00 Å
O ×4 at 0.3192 0.7736 0.7837; neighbours 2 Ta at 1.93–2.05 Å, 1 Cu at 1.98 Å
O ×2 at 0.5037 0.0000 0.4043; neighbours 2 Ta at 1.94–2.14 Å, 1 Cu at 2.22 Å
O ×2 at 0.0008 0.0000 0.6369; neighbours 2 Ta at 1.85–2.01 Å
Volume 107.8 Å³ per formula unit, formation energy -2175 kJ/mol

Li4V3P8O29
Space group P1 (No. 1), 88 atoms in the conventional cell
Cell: a = 9.503 Å, b = 9.543 Å, c = 14.176 Å, α = 86.42 °, β = 87.01 °, γ = 60.63 °
Li: neighbours 3 to 5 O at 1.83–2.22 Å
V: neighbours 6 O at 1.73–1.99 Å
P: neighbours 4 O at 1.46–1.62 Å
O: neighbours 1 to 2 P at 1.46–1.62 Å, 0 to 2 Li at 1.83–2.22 Å, 0 to 1 V at 1.73–1.99 Å
Volume 558.9 Å³ per formula unit, formation energy -10282 kJ/mol